Relaxed crystal structures (computed, ±5 kJ/mol per atom)

NdGaSi
Space group I4_1md (No. 109), 12 atoms in the conventional cell
Cell: a = 4.171 Å, c = 14.227 Å
Nd ×4 at 0.0000 0.5000 0.8750; neighbours 6 Si at 3.16–3.18 Å, 6 Ga at 3.16–3.18 Å, 8 Nd at 4.12–4.17 Å
Ga ×4 at 0.0000 0.0000 0.0418; neighbours 3 Si at 2.37–2.40 Å, 6 Nd at 3.16–3.18 Å
Si ×4 at 0.5000 0.0000 0.9583; neighbours 3 Ga at 2.37–2.40 Å, 6 Nd at 3.16–3.18 Å
Volume 61.9 Å³ per formula unit, formation energy -229 kJ/mol
Same arrangement of atoms: PrAgSi, CeAlGe, ThNiSi, DyAlSi

MgFe12O12F12
Space group Pm (No. 6), 37 atoms in the conventional cell
Cell: a = 9.441 Å, b = 3.044 Å, c = 14.412 Å, β = 92.67 °
Mg ×1 at 0.2679 0.0000 0.6791; neighbours 6 F at 1.90–2.14 Å
Fe ×1 at 0.9903 0.0000 0.0147; neighbours 5 O at 1.95–2.00 Å, 1 F at 2.13 Å
Fe ×1 at 0.0237 0.0000 0.3181; neighbours 3 O at 1.89–1.96 Å, 3 F at 2.01–2.12 Å
Fe ×1 at 0.9676 0.0000 0.6759; neighbours 6 F at 1.96–2.25 Å
Fe ×1 at 0.2301 0.5000 0.1614; neighbours 3 O at 1.87–1.94 Å, 3 F at 2.05–2.14 Å
Fe ×1 at 0.2630 0.5000 0.4593; neighbours 3 O at 1.83–1.87 Å, 2 F at 2.18 Å
Fe ×1 at 0.2322 0.5000 0.8823; neighbours 3 O at 1.80–1.86 Å, 3 F at 2.31–2.43 Å
Fe ×1 at 0.5102 0.0000 0.3326; neighbours 3 O at 1.90–1.94 Å, 3 F at 2.03–2.05 Å
Fe ×1 at 0.5036 0.0000 0.0040; neighbours 4 O at 1.92–1.99 Å, 2 F at 2.12 Å
Fe ×1 at 0.6161 0.0000 0.6516; neighbours 3 O at 1.85 Å
Fe ×1 at 0.7439 0.5000 0.1486; neighbours 3 O at 1.85–1.89 Å, 3 F at 2.16 Å
Fe ×1 at 0.7521 0.5000 0.4741; neighbours 3 O at 1.88 Å, 3 F at 2.02–2.21 Å
Fe ×1 at 0.7067 0.5000 0.8490; neighbours 3 O at 1.85–1.92 Å, 3 F at 2.06–2.29 Å
O ×1 at 0.1057 0.5000 0.2644; neighbours 3 Fe at 1.89–1.94 Å
O ×1 at 0.0708 0.5000 0.9437; neighbours 3 Fe at 1.80–2.00 Å
O ×1 at 0.1522 0.0000 0.1033; neighbours 3 Fe at 1.87–1.95 Å
O ×1 at 0.1568 0.0000 0.4264; neighbours 3 Fe at 1.87–1.96 Å
O ×1 at 0.3343 0.0000 0.9166; neighbours 3 Fe at 1.86–1.99 Å
O ×1 at 0.4196 0.5000 0.3886; neighbours 3 Fe at 1.83–1.94 Å
O ×1 at 0.5835 0.5000 0.9449; neighbours 3 Fe at 1.85–1.92 Å
O ×1 at 0.6424 0.5000 0.5804; neighbours 3 Fe at 1.86–1.89 Å
O ×1 at 0.6416 0.0000 0.1058; neighbours 3 Fe at 1.89–1.92 Å
O ×1 at 0.6735 0.0000 0.4154; neighbours 3 Fe at 1.88–1.90 Å
O ×1 at 0.6378 0.0000 0.7796; neighbours 3 Fe at 1.85–1.92 Å
O ×1 at 0.8941 0.5000 0.0712; neighbours 3 Fe at 1.85–1.97 Å
F ×1 at 0.1249 0.5000 0.6295; neighbours 2 Mg at 2.14 Å, 2 Fe at 2.25 Å
F ×1 at 0.1322 0.0000 0.7779; neighbours 1 Mg at 1.96 Å, 3 Fe at 2.09–2.31 Å
F ×1 at 0.3560 0.0000 0.2301; neighbours 3 Fe at 2.03–2.14 Å
F ×1 at 0.3404 0.0000 0.5574; neighbours 1 Mg at 1.91 Å, 2 Fe at 2.18 Å
F ×1 at 0.3966 0.5000 0.0750; neighbours 3 Fe at 2.05–2.12 Å
F ×1 at 0.3534 0.5000 0.7375; neighbours 2 Mg at 1.90 Å, 1 Fe at 2.43 Å
F ×1 at 0.6014 0.5000 0.2612; neighbours 3 Fe at 2.05–2.16 Å
F ×1 at 0.8461 0.0000 0.2354; neighbours 3 Fe at 2.01–2.17 Å
F ×1 at 0.8300 0.0000 0.9057; neighbours 3 Fe at 2.06–2.13 Å
F ×1 at 0.8839 0.0000 0.5488; neighbours 3 Fe at 1.96–2.21 Å
F ×1 at 0.9165 0.5000 0.3898; neighbours 3 Fe at 2.02–2.12 Å
F ×1 at 0.8775 0.5000 0.7411; neighbours 3 Fe at 2.00–2.29 Å
Volume 413.7 Å³ per formula unit, formation energy -7526 kJ/mol

Mg6CoCuO8
Space group P4/mmm (No. 123), 16 atoms in the conventional cell
Cell: a = 4.212 Å, c = 8.326 Å
Mg ×1 at 0.5000 0.5000 0.5000; neighbours 6 O at 2.10 Å
Mg ×1 at 0.0000 0.0000 0.5000; neighbours 6 O at 2.06–2.11 Å
Mg ×4 at 0.0000 0.5000 0.7525; neighbours 6 O at 2.06–2.11 Å
Co ×1 at 0.0000 0.0000 0.0000; neighbours 6 O at 2.11 Å
Cu ×1 at 0.5000 0.5000 0.0000; neighbours 6 O at 2.06–2.11 Å
O ×2 at 0.5000 0.5000 0.7525; neighbours 1 Cu at 2.06 Å, 5 Mg at 2.10 Å
O ×2 at 0.0000 0.0000 0.7471; neighbours 5 Mg at 2.06–2.11 Å, 1 Co at 2.11 Å
O ×2 at 0.0000 0.5000 0.0000; neighbours 2 Mg at 2.06 Å, 2 Cu at 2.11 Å, 2 Co at 2.11 Å
O ×2 at 0.0000 0.5000 0.5000; neighbours 6 Mg at 2.10 Å
Volume 147.7 Å³ per formula unit, formation energy -3976 kJ/mol
Same arrangement of atoms: CaMg6FeO8, Mg6ZnTiO8, Mg6NiNbO8, LiMg6CrO8